Reactions of BaCl2 with chlorides of group 3 (calculated, ±0.07 eV)

element	reaction	energy per formula unit of product (eV)	change in volume (%)
Sc	ScCl3 + 2 BaCl2 = Ba2ScCl7	0.08	0.1
Y	YCl3 + 2 BaCl2 = Ba2YCl7	−0.30	−6.5
La	LaCl3 + 2 BaCl2 = Ba2LaCl7	0.12	2.7

---

Reactions of CsCl with chlorides of the alkaline earth metals (±4 kJ/mol)

element: Mg, Ca, Sr
reaction: MgCl2 + CsCl ⟶ CsMgCl3, CaCl2 + CsCl ⟶ CsCaCl3, SrCl2 + CsCl ⟶ CsSrCl3
reaction energy per formula unit formed (kJ/mol): -39, -35, -6
change in volume (%): 1.7, 2.9, 14.0

---

Average K voltages between lowest structures, 0 K (±0.13 V)

composition without K: TaCl6, TiCl3, TiCl6, VCl3, WCl3, WCl6, WCl6
step: KTaCl6 to K2TaCl6, TiCl3 to KTiCl3, K2TiCl6 to K3TiCl6, VCl3 to KVCl3, WCl3 to KW3Cl9, WCl6 to KWCl6, KWCl6 to K2WCl6
K per unit of it: 1 to 2, 0 to 1, 2 to 3, 0 to 1, 0 to 0.33, 0 to 1, 1 to 2
voltage against K metal (V): 2.86, 2.36, 3.31, 3.31, 3.72, 4.04, 3.92

---

Reactions of GdCl3 with chlorides of the alkali metals (±6 kJ/mol)

| element | reaction | energy per formula unit of product (kJ/mol) |
| --- | --- | --- |
| Na | 2 NaCl + GdCl3 -> Na2GdCl5 | 11 |
| K | 2 KCl + GdCl3 -> K2GdCl5 | -46 |
| Rb | 2 RbCl + GdCl3 -> Rb2GdCl5 | -55 |
| Cs | 2 CsCl + GdCl3 -> Cs2GdCl5 | -49 |

---

Relaxed crystal structures (±0.03 eV/atom)

TlRe3S4Cl2
Space group P-1 (No. 2), 40 atoms in the conventional cell
Cell: a = 6.334 Å, b = 8.723 Å, c = 16.282 Å, α = 94.89 °, β = 92.82 °, γ = 96.37 °
Tl ×2 at 0.5399 0.4922 0.8513
Tl ×2 at 0.0425 0.0010 0.3323
Re ×2 at 0.2223 0.4743 0.4609
Re ×2 at 0.4238 0.4064 0.5929
Re ×2 at 0.7220 0.9244 0.0048
Re ×2 at 0.0706 0.8931 0.0883
Re ×2 at 0.5373 0.3087 0.4490
Re ×2 at 0.0386 0.8331 0.9269
S ×2 at 0.2315 0.0156 0.8485
S ×2 at 0.1587 0.3234 0.9803
S ×2 at 0.6483 0.1980 0.9895
S ×2 at 0.1448 0.5705 0.6037
S ×2 at 0.2891 0.1260 0.1426
S ×2 at 0.2773 0.7350 0.4249
S ×2 at 0.6547 0.6144 0.6692
S ×2 at 0.2054 0.2154 0.5020
Cl ×2 at 0.8254 0.2402 0.7966
Cl ×2 at 0.5759 0.0624 0.3792
Cl ×2 at 0.0862 0.6200 0.8300
Cl ×2 at 0.6859 0.7149 0.2874
Volume 222.3 Å³ per formula unit, formation energy -0.745 eV/atom

---

Re3Se4Cl
Space group P-1 (No. 2), 16 atoms in the conventional cell
Cell: a = 6.571 Å, b = 6.610 Å, c = 8.836 Å, α = 76.87 °, β = 70.41 °, γ = 86.30 °
Re ×2 at 0.8942 0.7565 0.5364
Re ×2 at 0.8423 0.3719 0.7174
Re ×2 at 0.7713 0.4626 0.4314
Se ×2 at 0.8273 0.8289 0.2652
Se ×2 at 0.5256 0.5955 0.6901
Se ×2 at 0.7116 0.1014 0.6088
Se ×2 at 0.0364 0.3368 0.1927
Cl ×2 at 0.3553 0.7894 0.0105
Volume 176.0 Å³ per formula unit, formation energy -0.520 eV/atom

---

ReTeSeCl4
Space group I-4 (No. 82), 56 atoms in the conventional cell
Cell: a = 10.732 Å, c = 13.174 Å
Re ×8 at 0.6234 0.0308 0.6740
Te ×8 at 0.7950 0.2039 0.6179
Se ×8 at 0.4543 0.1801 0.6480
Cl ×8 at 0.6802 0.3839 0.5780
Cl ×8 at 0.6457 0.0525 0.4898
Cl ×8 at 0.8331 0.9428 0.6579
Cl ×8 at 0.8821 0.2837 0.7665
Volume 189.7 Å³ per formula unit, formation energy -0.668 eV/atom
Same arrangement of atoms: ReTeSCl4

---

ReTe2Cl12
Space group P-1 (No. 2), 15 atoms in the conventional cell
Cell: a = 6.481 Å, b = 6.950 Å, c = 10.482 Å, α = 70.78 °, β = 88.44 °, γ = 64.99 °
Re ×1 at 0.0000 0.0000 0.0000
Te ×2 at 0.2534 0.5026 0.7525
Cl ×2 at 0.9716 0.7360 0.5674
Cl ×2 at 0.4335 0.7387 0.6937
Cl ×2 at 0.6041 0.2171 0.9913
Cl ×2 at 0.0063 0.7571 0.2199
Cl ×2 at 0.9165 0.7804 0.8995
Cl ×2 at 0.5202 0.7309 0.3592
Volume 400.6 Å³ per formula unit, formation energy -0.715 eV/atom

---

Re3Te8Cl3
Space group P2_12_12 (No. 18), 56 atoms in the conventional cell
Cell: a = 8.481 Å, b = 18.132 Å, c = 10.625 Å
Re ×4 at 0.8451 0.0170 0.4356
Re ×4 at 0.9488 0.8980 0.3096
Re ×4 at 0.8457 0.0169 0.1833
Te ×4 at 0.8560 0.4299 0.6914
Te ×4 at 0.6275 0.2526 0.6790
Te ×4 at 0.5504 0.3968 0.4375
Te ×4 at 0.8792 0.5558 0.9851
Te ×4 at 0.2477 0.3617 0.6907
Te ×4 at 0.8787 0.5555 0.3945
Te ×4 at 0.5497 0.3959 0.9429
Te ×4 at 0.7326 0.4918 0.1897
Cl ×4 at 0.6701 0.7458 0.1597
Cl ×4 at 0.0576 0.7039 0.1733
Cl ×4 at 0.1064 0.7185 0.4996
Volume 408.5 Å³ per formula unit, formation energy -0.321 eV/atom

---

Re3Te4Cl5
Space group Pna2_1 (No. 33), 96 atoms in the conventional cell
Cell: a = 19.084 Å, b = 15.232 Å, c = 8.959 Å
Re ×4 at 0.1590 0.2698 0.4445
Re ×4 at 0.2338 0.1921 0.8090
Re ×4 at 0.2613 0.1618 0.5237
Re ×4 at 0.2586 0.3241 0.6231
Re ×4 at 0.1327 0.1351 0.6253
Re ×4 at 0.1307 0.2995 0.7320
Te ×4 at 0.1564 0.4357 0.5501
Te ×4 at 0.0287 0.2481 0.5464
Te ×4 at 0.1631 0.1057 0.3370
Te ×4 at 0.0317 0.0173 0.6106
Te ×4 at 0.2348 0.3586 0.9087
Te ×4 at 0.0523 0.4030 0.9065
Te ×4 at 0.1064 0.1644 0.9161
Te ×4 at 0.2362 0.0260 0.7056
Cl ×4 at 0.9606 0.3163 0.9981
Cl ×4 at 0.0501 0.9112 0.8014
Cl ×4 at 0.1213 0.3231 0.2059
Cl ×4 at 0.0694 0.9123 0.4305
Cl ×4 at 0.3522 0.0869 0.3945
Cl ×4 at 0.3449 0.4332 0.5965
Cl ×4 at 0.2846 0.1491 0.0389
Cl ×4 at 0.9772 0.4774 0.7404
Cl ×4 at 0.3525 0.2185 0.6978
Cl ×4 at 0.2822 0.2888 0.3552
Volume 325.6 Å³ per formula unit, formation energy -0.498 eV/atom

---

ReTe8Cl6
Space group C2/c (No. 15), 120 atoms in the conventional cell
Cell: a = 12.350 Å, b = 9.659 Å, c = 30.897 Å, β = 90.01 °
Re ×4 at 0.5000 0.0744 0.7500
Re ×4 at 0.5000 0.0000 0.5000
Te ×8 at 0.1760 0.1256 0.3590
Te ×8 at 0.4857 0.3977 0.4354
Te ×8 at 0.6093 0.3559 0.5797
Te ×8 at 0.7190 0.9892 0.8827
Te ×8 at 0.2011 0.9766 0.4335
Te ×8 at 0.1481 0.0024 0.6882
Te ×8 at 0.8283 0.1100 0.6892
Te ×8 at 0.5227 0.2884 0.1585
Cl ×8 at 0.3653 0.7576 0.2405
Cl ×8 at 0.6327 0.8986 0.7549
Cl ×8 at 0.3965 0.1896 0.5237
Cl ×8 at 0.6450 0.8514 0.9842
Cl ×8 at 0.4752 0.9226 0.3254
Cl ×8 at 0.5592 0.9684 0.5720
Volume 460.7 Å³ per formula unit, formation energy -0.369 eV/atom

---

RhCl2
Space group P4_2/mnm (No. 136), 6 atoms in the conventional cell
Cell: a = 5.600 Å, c = 3.697 Å
Rh ×2 at 0.5000 0.5000 0.0000
Cl ×4 at 0.8033 0.8033 0.0000
Volume 58.0 Å³ per formula unit, formation energy -0.501 eV/atom
Same arrangement of atoms: PaO2, CeSe2, HoCl2, IrCl2

---

Reactions of DyCl3 with chlorides of the alkali metals (±1.7 kcal/mol)

- K: reaction KCl + 2 DyCl3 = KDy2Cl7, energy per formula unit of product −9 kcal/mol
- Rb: reaction RbCl + 2 DyCl3 = RbDy2Cl7, energy per formula unit of product −13 kcal/mol
- Cs: reaction CsCl + 2 DyCl3 = CsDy2Cl7, energy per formula unit of product −16 kcal/mol

---

Isostructural LCl4, L = Si, Ge and Sn, P2_1/c (No. 14) (±0.03 eV/atom)

| compound | a (Å) | b (Å) | c (Å) | β (°) | formation energy (eV/atom) |
| --- | --- | --- | --- | --- | --- |
| SiCl4 | 9.478 | 6.243 | 9.541 | 103.0 | -1.480 |
| GeCl4 | 9.513 | 6.323 | 9.568 | 102.6 | -1.135 |
| SnCl4 | 9.606 | 6.517 | 9.697 | 102.4 | -1.135 |

---

Average Li voltages between lowest structures, 0 K (±0.14 V)

composition without Li,step,Li per unit of it,voltage against Li metal (V)
W6CCl18,W6CCl18 to LiW6CCl18,0 to 1,3.84
FeMoClO4,FeMoClO4 to LiFeMoClO4,0 to 1,3.33
FeWClO4,FeWClO4 to LiFeWClO4,0 to 1,3.30
Pr2Ta2Cl2O7,Pr2Ta2Cl2O7 to LiPr2Ta2Cl2O7,0 to 1,1.07

---

Relaxed crystal structures (±0.05 eV per atom)

KGeCl3
Space group R3c (No. 161), 30 atoms in the conventional cell
Cell: a = 7.792 Å, c = 16.523 Å
K ×6 at 0.3333 0.6667 0.9294
Ge ×6 at 0.3333 0.6667 0.6671
Cl ×18 at 0.9338 0.5685 0.2552
Volume 144.8 Å³ per formula unit, formation energy -7.33 eV per formula unit

La3Ge3Cl2
Space group C2/m (No. 12), 32 atoms in the conventional cell
Cell: a = 17.991 Å, b = 4.273 Å, c = 10.728 Å, β = 98.06 °
La ×4 at 0.1840 0.5000 0.6473
La ×4 at 0.0323 0.5000 0.3308
La ×4 at 0.3827 0.0000 0.0098
Ge ×4 at 0.4758 0.5000 0.8837
Ge ×4 at 0.4039 0.5000 0.2194
Ge ×4 at 0.4301 0.5000 0.4572
Cl ×4 at 0.2733 0.5000 0.8927
Cl ×4 at 0.2989 0.0000 0.6268
Volume 204.2 Å³ per formula unit, formation energy -12.36 eV per formula unit

Ge19P4Cl4
Space group P-43n (No. 218), 54 atoms in the conventional cell
Cell: a = 10.317 Å
Ge ×8 at 0.8157 0.8157 0.8157
Ge ×24 at 0.5018 0.6179 0.8078
Ge ×6 at 0.7500 0.0000 0.5000
P ×8 at 0.6841 0.6841 0.6841
Cl ×6 at 0.7500 0.5000 0.0000
Cl ×2 at 0.5000 0.5000 0.5000
Volume 549.1 Å³ per formula unit, formation energy -7.60 eV per formula unit

RbGeCl3
Space group P2_1/m (No. 11), 10 atoms in the conventional cell
Cell: a = 5.731 Å, b = 6.849 Å, c = 7.797 Å, β = 105.70 °
Rb ×2 at 0.3236 0.2500 0.2088
Ge ×2 at 0.0772 0.2500 0.6201
Cl ×2 at 0.6757 0.2500 0.6299
Cl ×4 at 0.8091 0.5034 0.1737
Volume 147.3 Å³ per formula unit, formation energy -7.61 eV per formula unit

TlGeCl3
Space group Cm (No. 8), 10 atoms in the conventional cell
Cell: a = 8.707 Å, b = 6.931 Å, c = 5.627 Å, β = 122.02 °
Tl ×2 at 0.0477 0.0000 0.9655
Ge ×2 at 0.4929 0.0000 0.5058
Cl ×4 at 0.6813 0.7460 0.5583
Cl ×2 at 0.6055 0.0000 0.9759
Volume 144.0 Å³ per formula unit, formation energy -4.87 eV per formula unit

HCl
Space group I4mm (No. 107), 4 atoms in the conventional cell
Cell: a = 3.871 Å, c = 5.205 Å
H ×2 at 0.5000 0.5000 0.3731
Cl ×2 at 0.0000 0.0000 0.6268
Volume 39.0 Å³ per formula unit, formation energy -1.20 eV per formula unit

---

Reactions of CuCl2 with chlorides of the alkali metals (±0.05 eV)

- K: reaction 2 KCl + CuCl2 -> K2CuCl4, energy per formula unit of product 0.07 eV, change in volume 2.8 %
- Rb: reaction 2 RbCl + CuCl2 -> Rb2CuCl4, energy per formula unit of product -0.24 eV, change in volume -4.2 %
- Cs: reaction 2 CsCl + CuCl2 -> Cs2CuCl4, energy per formula unit of product -0.33 eV, change in volume 11.0 %